## Relaxed crystal structures (calculated, from a machine-learned potential, ±5 kJ/mol per atom)

### K
Space group Cmcm (No. 63), 8 atoms in the conventional cell
Cell: a = 4.681 Å, b = 7.954 Å, c = 15.134 Å
K ×4 at 0.5000 0.0000 0.5000
K ×4 at 0.5000 0.6542 0.2500
Volume 70.4 Å³ per formula unit, formation energy 0 kJ/mol

### Lu2Co7
Space group R-3m (No. 166), 54 atoms in the conventional cell
Cell: a = 4.926 Å, c = 35.745 Å
Lu ×6 at 0.0000 0.0000 0.9481
Lu ×6 at 0.0000 0.0000 0.8515
Co ×3 at 0.6667 0.3333 0.8333
Co ×6 at 0.0000 0.0000 0.7217
Co ×6 at 0.6667 0.3333 0.9446
Co ×9 at 0.8333 0.6667 0.6667
Co ×18 at 0.0022 0.5011 0.8901
Volume 125.2 Å³ per formula unit, formation energy −159 kJ/mol
Same arrangement of atoms: Tm2Co7, Tb2Co7, Er2Ni7, Nd2Ir7

### Mg5Si6
Space group P1 (No. 1), 22 atoms in the conventional cell
Cell: a = 4.166 Å, b = 6.926 Å, c = 14.487 Å, α = 100.51 °, β = 92.97 °, γ = 90.76 °
Mg ×1 at 0.3602 0.4389 0.4856
Mg ×1 at 0.9875 0.5740 0.1047
Mg ×1 at 0.4661 0.3394 0.9604
Mg ×1 at 0.5166 0.7636 0.2629
Mg ×1 at 0.3606 0.8625 0.4852
Mg ×1 at 0.9242 0.2666 0.7819
Mg ×1 at 0.4857 0.8606 0.0361
Mg ×1 at 0.5092 0.2924 0.1880
Mg ×1 at 0.8631 0.1845 0.5666
Mg ×1 at 0.9072 0.7083 0.6480
Si ×1 at 0.3914 0.0375 0.6673
Si ×1 at 0.3985 0.4021 0.6691
Si ×1 at 0.0130 0.9648 0.1657
Si ×1 at 0.9840 0.1780 0.0545
Si ×1 at 0.4562 0.9543 0.8176
Si ×1 at 0.5596 0.1083 0.3855
Si ×1 at 0.0105 0.5162 0.2893
Si ×1 at 0.9695 0.6197 0.9178
Si ×1 at 0.4499 0.6037 0.8198
Si ×1 at 0.8592 0.6370 0.4459
Si ×1 at 0.0380 0.1842 0.3130
Si ×1 at 0.9744 0.9762 0.9044
Volume 205.2 Å³ per formula unit, formation energy 89 kJ/mol

### AgPr3SiSe7
Space group P6_3 (No. 173), 24 atoms in the conventional cell
Cell: a = 10.620 Å, c = 5.971 Å
Pr ×6 at 0.3576 0.2317 0.2416
Si ×2 at 0.6667 0.3333 0.8298
Ag ×2 at 0.0000 0.0000 0.6827
Se ×6 at 0.1079 0.5863 0.4793
Se ×6 at 0.2704 0.1759 0.7280
Se ×2 at 0.6667 0.3333 0.4550
Volume 291.6 Å³ per formula unit, formation energy −1844 kJ/mol
Same arrangement of atoms: AgNd3SiSe7, CuY3GeS7, AgLa3SiS7, AgLa3GeS7

## Relaxed crystal structure (±1.2 kcal/mol per atom)

CeMn10Cu
Space group Cmm2 (No. 35), 48 atoms in the conventional cell
Cell: a = 11.908 Å, b = 11.932 Å, c = 4.898 Å
Ce ×4 at 0.2500 0.2500 0.9957
Mn ×4 at 0.1162 0.5000 0.0003
Mn ×4 at 0.0000 0.1156 0.9983
Mn ×8 at 0.3912 0.3229 0.4986
Mn ×8 at 0.3265 0.8904 0.4933
Mn ×4 at 0.0000 0.3231 0.7708
Mn ×4 at 0.1778 0.0000 0.2522
Mn ×4 at 0.5000 0.1771 0.2311
Mn ×2 at 0.0000 0.5000 0.5051
Mn ×2 at 0.5000 0.5000 0.4955
Cu ×4 at 0.3215 0.5000 0.7676
Volume 174.0 Å³ per formula unit, formation energy 11 kcal/mol